Polymorphs of CN2S2O (calculated, ±4 kJ/mol)

a) P2_12_12_1, 105.2 Å³ per formula unit, energy above the lowest 0.0 kJ/mol
   C: 1 N at 1.16 Å, 1 S at 1.69 Å
   S: 1 N at 1.53–1.68 Å, 0 to 1 C at 1.69 Å, 0 to 1 O at 1.46 Å
   N: 0 to 2 S at 1.53–1.68 Å, 0 to 1 C at 1.16 Å
   O: 1 S at 1.46 Å
b) P2_1/c, 114.5 Å³ per formula unit, energy above the lowest 46.5 kJ/mol
   C: 1 O at 1.13 Å
   S: 2 N at 1.62 Å
   N: 2 S at 1.62 Å
   O: 1 C at 1.13 Å

Bond lengths by coordination number

| bond | neighbours | average length, median (Å) | average length, middle 80% (Å) | crystals | example |
| --- | --- | --- | --- | --- | --- |
| C–N | 3 | 1.34 | 1.33–1.36 | 317 | CuH14C2N10Cl2O6 |
| Ge–N | 3 | 2.02 | 1.97–2.09 | 12 | Ga3Ge3N5 |
| Sn–N | 3 | 2.22 | 2.16–2.28 | 24 | Sn4CN4 |
| Pb–N | 3 | 2.35 | 2.30–2.42 | 54 | PbSnN2 |

Polymorphs of CN4O2 (±5 kJ/mol)

1) P1, 142.3 Å³ per formula unit, energy above the lowest 0.0 kJ/mol; a = 3.815 Å, b = 11.688 Å, c = 12.956 Å, α = 91.7 °, β = 96.8 °, γ = 96.6 °
   C: 2 N at 1.23 Å
   N: 0 to 1 C at 1.23 Å, 0 to 1 N at 1.10 Å
   O: 0 to 1 O at 1.21 Å

2) Fdd2, 107.2 Å³ per formula unit, energy above the lowest 138.2 kJ/mol; a = 17.581 Å, b = 23.324 Å, c = 4.183 Å
   C: 3 N at 1.34–1.37 Å
   N: 0 to 1 C at 1.34–1.37 Å, 0 to 1 N at 1.44 Å, 0 to 2 O at 1.21 Å
   O: 1 N at 1.21 Å

Polymorphs of C3N4 (±7 meV/atom)

A) I-43d, 39.6 Å³ per formula unit, relative energy 346 meV/atom
   C: 4 N at 1.46 Å
   N: 3 C at 1.46 Å
B) P-43m, 40.3 Å³ per formula unit, relative energy 317 meV/atom
   C: 4 N at 1.48 Å
   N: 3 C at 1.48 Å
C) P1, 82.1 Å³ per formula unit, relative energy 277 meV/atom
   C: 2 to 3 N at 1.16–1.46 Å
   N: 1 to 3 C at 1.16–1.46 Å
D) P1, 101.7 Å³ per formula unit, relative energy 370 meV/atom
   C: 1 N at 1.16–1.33 Å, 1 to 2 C at 1.41 Å
   N: 0 to 1 N at 1.11 Å, 0 to 1 C at 1.16–1.33 Å
E) P31c, 42.4 Å³ per formula unit, relative energy 141 meV/atom
   C: 4 N at 1.43–1.47 Å
   N: 3 C at 1.43–1.47 Å
F) C222_1, 67.0 Å³ per formula unit, relative energy 0 meV/atom
   C: 3 N at 1.32–1.46 Å
   N: 2 to 3 C at 1.32–1.46 Å
G) Imm2, 61.2 Å³ per formula unit, relative energy 216 meV/atom
   C: 3 N at 1.32–1.44 Å
   N: 2 to 3 C at 1.32–1.44 Å
H) P3_1, 61.5 Å³ per formula unit, relative energy 51 meV/atom
   C: 3 N at 1.31–1.44 Å
   N: 2 to 3 C at 1.31–1.44 Å

Bond lengths by coordination number

bond      neighbours  average length, median (Å)  average length, middle 80% (Å)  crystals  example
C(IV)–N   4           1.49                        1.46–1.57                       9         Ca7CN6
Si(IV)–N  4           1.74                        1.72–1.79                       52        LiSi2N3
Ge(IV)–N  4           1.86                        1.83–1.91                       32        BaGeN2
Sn(IV)–N  4           2.07                        2.05–2.11                       21        Sr4SnN4
Pb(IV)–N  4           2.18                        2.16–2.21                       7         Sr5Pb2N6

Crystal structure (±0.03 eV/atom)

CNS2
Space group P2_1/c (No. 14), 32 atoms in the conventional cell
Cell: a = 8.894 Å, b = 7.810 Å, c = 10.278 Å, β = 109.25 °
C ×4 at 0.3844 0.6592 0.1137; neighbours 1 N at 1.16 Å, 1 S at 1.69 Å
C ×4 at 0.1122 0.5414 0.3158; neighbours 1 N at 1.16 Å, 1 S at 1.70 Å
S ×4 at 0.5382 0.7891 0.1179; neighbours 1 C at 1.69 Å, 1 S at 2.08 Å
S ×4 at 0.7055 0.6907 0.2955; neighbours 2 S at 2.03–2.08 Å
S ×4 at 0.2210 0.9645 0.2603; neighbours 2 S at 2.03–2.08 Å
S ×4 at 0.9621 0.9769 0.6634; neighbours 1 C at 1.70 Å, 1 S at 2.08 Å
N ×4 at 0.2776 0.5698 0.1073; neighbours 1 C at 1.16 Å
N ×4 at 0.2189 0.5565 0.4175; neighbours 1 C at 1.16 Å
Volume 84.2 Å³ per formula unit, formation energy 0.393 eV/atom

Polymorphs of C2NSOF (±0.9 kcal/mol)

A) Pnma, 92.0 Å³ per formula unit, relative energy 7.5 kcal/mol; a = 11.165 Å, b = 5.575 Å, c = 5.912 Å
   C: 0 to 1 N at 1.16 Å, 1 S at 1.69–1.78 Å, 0 to 1 O at 1.18 Å, 0 to 1 F at 1.33 Å
   S: 2 C at 1.69–1.78 Å
   N: 1 C at 1.16 Å
   O: 1 C at 1.18 Å
   F: 1 C at 1.33 Å
B) Pca2_1, 94.5 Å³ per formula unit, relative energy 0.0 kcal/mol; a = 14.597 Å, b = 3.787 Å, c = 13.681 Å
   C: 1 N at 1.23–1.37 Å, 0 to 1 S at 1.54 Å, 0 to 1 O at 1.19 Å, 0 to 1 F at 1.33 Å
   S: 1 C at 1.54 Å
   N: 2 C at 1.23–1.37 Å
   O: 1 C at 1.19 Å
   F: 1 C at 1.33 Å

Crystal structures (±0.03 eV per atom)

### Pb3Re6C2N4S2O26
Space group P1 (No. 1), 86 atoms in the conventional cell
Cell: a = 6.261 Å, b = 13.972 Å, c = 16.648 Å, α = 90.52 °, β = 90.81 °, γ = 96.43 °
Re: neighbours 4 O at 1.70–1.77 Å
Pb: neighbours 6 to 7 O at 2.32–2.99 Å, 0 to 1 N at 2.59–2.76 Å
C: neighbours 2 N at 1.16–1.39 Å
S: neighbours 0 to 1 O at 1.45 Å, 1 N at 1.53–1.63 Å
N: neighbours 1 C at 1.16–1.39 Å, 0 to 1 S at 1.53–1.63 Å, 0 to 1 Pb at 2.59–2.76 Å, 0 to 1 O at 1.25 Å
O: neighbours 0 to 1 Re at 1.70–1.77 Å, 0 to 2 Pb at 2.32–2.99 Å, 0 to 1 S at 1.45 Å, 0 to 1 N at 1.25 Å
Volume 723.4 Å³ per formula unit, formation energy -47.04 eV per formula unit

### Rb2PdC4N4O
Space group Pnna (No. 52), 48 atoms in the conventional cell
Cell: a = 7.407 Å, b = 9.730 Å, c = 13.603 Å
Rb ×4 at 0.2896 0.7500 0.2500; neighbours 6 N at 3.00–3.18 Å, 1 O at 3.39 Å
Rb ×4 at 0.7500 0.5000 0.0973; neighbours 6 N at 2.97–3.02 Å, 2 O at 3.20 Å
Pd ×4 at 0.5000 0.0000 0.0000; neighbours 4 C at 1.99 Å
C ×8 at 0.9967 0.9746 0.1448; neighbours 1 N at 1.17 Å, 1 Pd at 1.99 Å
C ×8 at 0.9623 0.8006 0.9764; neighbours 1 N at 1.17 Å, 1 Pd at 1.99 Å
N ×8 at 0.0021 0.9654 0.2303; neighbours 1 C at 1.17 Å, 3 Rb at 3.00–3.18 Å
N ×8 at 0.9388 0.6853 0.9569; neighbours 1 C at 1.17 Å, 3 Rb at 2.97–3.09 Å
O ×4 at 0.7473 0.7500 0.2500; neighbours 3 Rb at 3.20–3.39 Å
Volume 245.1 Å³ per formula unit, formation energy 0.50 eV per formula unit

### Pr2CN2O2
Space group P-3m1 (No. 164), 7 atoms in the conventional cell
Cell: a = 3.889 Å, c = 8.289 Å
Pr ×2 at 0.3333 0.6667 0.3181; neighbours 4 O at 2.34–2.37 Å, 3 N at 2.65 Å
C ×1 at 0.0000 0.0000 0.0000; neighbours 2 N at 1.23 Å
N ×2 at 0.0000 0.0000 0.8516; neighbours 1 C at 1.23 Å, 3 Pr at 2.65 Å
O ×2 at 0.3333 0.6667 0.6040; neighbours 4 Pr at 2.34–2.37 Å
Volume 108.5 Å³ per formula unit, formation energy -15.83 eV per formula unit
Same arrangement of atoms: Eu2CN2O2, Y2CN2O2, Yb2CN2O2, Ce2CN2O2